# Lowest-energy products of mixtures of solids, 0 K (calculated, machine-learned potential)

Tl2Te + RuTe2: no products of lower energy found
3 P2Se5 + 10 Al -> 6 P + 5 Al2Se3   -25.55 ± 1.2 eV


2 Tl2Te3 + 3 Ti → Ti3Te4 + 2 Tl2Te   -572 ± 50 kJ/mol
Li2Se + Ce: no products of lower energy found


# Crystal structures (±0.05 eV per atom)

Tl2BiSbTe4
Space group P2/m (No. 10), 8 atoms in the conventional cell
Cell: a = 7.700 Å, b = 4.442 Å, c = 8.112 Å, β = 108.42 °
Tl ×1 at 0.5000 0.0000 0.5000; neighbours 6 Te at 3.29 Å
Tl ×1 at 0.0000 0.5000 0.5000; neighbours 6 Te at 3.34 Å
Bi ×1 at 0.0000 0.0000 0.0000; neighbours 6 Te at 3.13 Å
Sb ×1 at 0.5000 0.5000 0.0000; neighbours 6 Te at 3.07 Å
Te ×2 at 0.7506 0.5000 0.7709; neighbours 1 Sb at 3.07 Å, 2 Bi at 3.13 Å, 3 Tl at 3.29–3.34 Å
Te ×2 at 0.2646 0.0000 0.7749; neighbours 2 Sb at 3.08 Å, 1 Bi at 3.14 Å, 3 Tl at 3.29–3.34 Å
Volume 263.2 Å³ per formula unit, formation energy −1.70 eV per formula unit

Na7Mg2Y2P5SO24
Space group P1 (No. 1), 123 atoms in the conventional cell
Cell: a = 8.964 Å, b = 8.999 Å, c = 21.727 Å, α = 89.71 °, β = 89.90 °, γ = 60.53 °
Na: neighbours 6 to 9 O at 2.22–3.03 Å
Y: neighbours 6 to 7 O at 2.10–3.13 Å
Mg: neighbours 6 O at 2.00–2.31 Å
P: neighbours 4 O at 1.51–1.57 Å
S: neighbours 4 O at 1.45–1.49 Å
O: neighbours 0 to 1 S at 1.45–1.49 Å, 0 to 2 Y at 2.10–3.13 Å, 0 to 3 Na at 2.22–3.03 Å, 0 to 1 P at 1.51–1.57 Å, 0 to 1 Mg at 2.00–2.31 Å
Volume 508.6 Å³ per formula unit, formation energy −114.06 eV per formula unit

NaCaTi3P3S3O24
Space group P1 (No. 1), 105 atoms in the conventional cell
Cell: a = 8.437 Å, b = 8.479 Å, c = 22.047 Å, α = 90.17 °, β = 90.14 °, γ = 119.78 °
Na: neighbours 6 to 7 O at 2.30–2.81 Å
Ca: neighbours 6 O at 2.19–2.38 Å
Ti: neighbours 6 O at 1.82–2.06 Å
P: neighbours 4 O at 1.48–1.56 Å
S: neighbours 4 O at 1.43–1.50 Å
O: neighbours 0 to 1 S at 1.43–1.50 Å, 0 to 1 Ti at 1.82–2.06 Å, 0 to 1 P at 1.48–1.56 Å, 0 to 1 Ca at 2.19–2.38 Å, 0 to 1 Na at 2.30–2.81 Å
Volume 456.3 Å³ per formula unit, formation energy −86.59 eV per formula unit

KLaEuSbO6
Space group P4_2nm (No. 102), 40 atoms in the conventional cell
Cell: a = 8.364 Å, c = 8.223 Å
K ×4 at 0.5000 0.0000 0.5043; neighbours 12 O at 2.73–3.29 Å
La ×2 at 0.0000 0.0000 0.9515; neighbours 8 O at 2.43–2.78 Å
La ×2 at 0.5000 0.5000 0.9951; neighbours 8 O at 2.57–2.63 Å
Eu ×4 at 0.2552 0.2552 0.7467; neighbours 6 O at 2.23–2.32 Å
Sb ×4 at 0.7516 0.7516 0.2496; neighbours 6 O at 1.97–2.01 Å
O ×4 at 0.7958 0.7958 0.0190; neighbours 1 Sb at 1.97 Å, 1 Eu at 2.32 Å, 1 La at 2.48 Å, 2 K at 3.01 Å
O ×4 at 0.2042 0.7958 0.9816; neighbours 1 Sb at 1.99 Å, 1 Eu at 2.23 Å, 1 La at 2.43 Å, 2 K at 3.01 Å
O ×8 at 0.5151 0.7324 0.2106; neighbours 1 Sb at 2.01 Å, 1 Eu at 2.29 Å, 2 La at 2.63–2.78 Å, 2 K at 2.81–3.29 Å
O ×8 at 0.4822 0.7416 0.8021; neighbours 1 Sb at 1.98 Å, 1 Eu at 2.24 Å, 1 La at 2.57 Å, 2 K at 2.73–3.27 Å
Volume 143.8 Å³ per formula unit, formation energy −27.54 eV per formula unit
Same arrangement of atoms: KLaTbBiO6, KSrPrWO6, KLaYBiO6, KCaCeBiO6

Li2InPb
Space group F-43m (No. 216), 16 atoms in the conventional cell
Cell: a = 7.110 Å
Li ×4 at 0.0000 0.0000 0.0000; neighbours 4 Pb at 3.08 Å, 4 Li at 3.08 Å
Li ×4 at 0.7500 0.2500 0.2500; neighbours 4 Li at 3.08 Å, 4 In at 3.08 Å
In ×4 at 0.5000 0.5000 0.5000; neighbours 4 Li at 3.08 Å, 4 Pb at 3.08 Å
Pb ×4 at 0.7500 0.7500 0.2500; neighbours 4 Li at 3.08 Å, 4 In at 3.08 Å
Volume 89.9 Å³ per formula unit, formation energy −0.70 eV per formula unit

Cr2GaN
Space group P6_3/mmc (No. 194), 8 atoms in the conventional cell
Cell: a = 2.869 Å, c = 12.661 Å
Cr ×4 at 0.3333 0.6667 0.5862; neighbours 3 N at 1.98 Å, 3 Ga at 2.65 Å
Ga ×2 at 0.3333 0.6667 0.2500; neighbours 6 Cr at 2.65 Å, 6 Ga at 2.87 Å
N ×2 at 0.0000 0.0000 0.5000; neighbours 6 Cr at 1.98 Å
Volume 45.1 Å³ per formula unit, formation energy −1.47 eV per formula unit


# Crystal structures (±5 kJ/mol per atom)

Tl2GeTe3
Space group Pnma (No. 62), 48 atoms in the conventional cell
Cell: a = 8.240 Å, b = 21.562 Å, c = 8.451 Å
Tl ×8; neighbours 4 Te at 3.25–3.48 Å, 1 Tl at 3.51 Å
Tl ×8; neighbours 6 Te at 3.32–3.52 Å, 2 Tl at 3.50–3.51 Å
Ge ×8; neighbours 4 Te at 2.58–2.65 Å
Te ×8; neighbours 1 Ge at 2.60 Å, 4 Tl at 3.25–3.48 Å
Te ×8; neighbours 1 Ge at 2.58 Å, 4 Tl at 3.29–3.46 Å
Te ×4; neighbours 2 Ge at 2.64 Å
Te ×4; neighbours 2 Ge at 2.65 Å, 4 Tl at 3.49–3.52 Å
Volume 187.7 Å³ per formula unit, formation energy −117 kJ/mol

---

Mg6WNi
Space group Amm2 (No. 38), 16 atoms in the conventional cell
Cell: a = 4.714 Å, b = 5.857 Å, c = 10.689 Å
Mg ×4; neighbours 1 Ni at 2.72 Å, 8 Mg at 2.78–3.09 Å, 2 W at 2.95 Å
Mg ×2; neighbours 10 Mg at 2.89–3.09 Å, 2 Ni at 2.94 Å
Mg ×4; neighbours 8 Mg at 2.86–3.09 Å, 2 W at 2.89–3.21 Å, 2 Ni at 3.03 Å
Mg ×2; neighbours 10 Mg at 2.89–3.09 Å, 2 W at 2.93 Å
Ni ×2; neighbours 2 W at 2.67 Å, 8 Mg at 2.72–3.03 Å
W ×2; neighbours 2 Ni at 2.67 Å, 10 Mg at 2.89–3.21 Å
Volume 147.6 Å³ per formula unit, formation energy 235 kJ/mol

---

YAlS3O12
Space group P3 (No. 143), 102 atoms in the conventional cell
Cell: a = 8.419 Å, c = 22.659 Å
Y ×1; neighbours 6 O at 2.22–2.24 Å
Y ×1; neighbours 6 O at 2.24 Å
Y ×1; neighbours 6 O at 2.20–2.22 Å
Y ×1; neighbours 6 O at 2.21 Å
Y ×1; neighbours 6 O at 2.19–2.22 Å
Y ×1; neighbours 6 O at 2.20–2.25 Å
Al ×1; neighbours 6 O at 1.88–1.91 Å
Al ×1; neighbours 6 O at 1.90 Å
Al ×1; neighbours 6 O at 1.85 Å
Al ×1; neighbours 6 O at 1.84–1.87 Å
Al ×1; neighbours 6 O at 1.88 Å
Al ×1; neighbours 6 O at 1.89 Å
S ×3; neighbours 4 O at 1.45 Å
S ×3; neighbours 4 O at 1.46 Å
S ×3; neighbours 4 O at 1.45–1.46 Å
S ×3; neighbours 4 O at 1.46 Å
S ×3; neighbours 4 O at 1.46 Å
S ×3; neighbours 4 O at 1.46 Å
O ×3; neighbours 1 S at 1.47 Å, 1 Al at 1.91 Å
O ×3; neighbours 1 S at 1.46 Å, 1 Y at 2.24 Å
O ×3; neighbours 1 S at 1.47 Å, 1 Al at 1.91 Å
O ×3; neighbours 1 S at 1.45 Å, 1 Al at 1.85 Å
O ×3; neighbours 1 S at 1.45 Å, 1 Al at 1.84 Å
O ×3; neighbours 1 S at 1.46 Å, 1 Al at 1.88 Å
O ×3; neighbours 1 S at 1.46 Å, 1 Y at 2.24 Å
O ×3; neighbours 1 S at 1.46 Å, 1 Al at 1.90 Å
O ×3; neighbours 1 S at 1.47 Å, 1 Y at 2.22 Å
O ×3; neighbours 1 S at 1.47 Å, 1 Y at 2.22 Å
O ×3; neighbours 1 S at 1.47 Å, 1 Y at 2.22 Å
O ×3; neighbours 1 S at 1.46 Å, 1 Y at 2.25 Å
O ×3; neighbours 1 S at 1.46 Å, 1 Al at 1.88 Å
O ×3; neighbours 1 S at 1.47 Å, 1 Y at 2.22 Å
O ×3; neighbours 1 S at 1.46 Å, 1 Al at 1.90 Å
O ×3; neighbours 1 S at 1.46 Å, 1 Al at 1.86 Å
O ×3; neighbours 1 S at 1.47 Å, 1 Al at 1.87 Å
O ×3; neighbours 1 S at 1.46 Å, 1 Al at 1.89 Å
O ×3; neighbours 1 S at 1.46 Å, 1 Y at 2.25 Å
O ×3; neighbours 1 S at 1.46 Å, 1 Al at 1.89 Å
O ×3; neighbours 1 S at 1.46 Å, 1 Y at 2.20 Å
O ×3; neighbours 1 S at 1.46 Å, 1 Y at 2.21 Å
O ×3; neighbours 1 S at 1.46 Å, 1 Y at 2.19 Å
O ×3; neighbours 1 S at 1.46 Å, 1 Y at 2.20 Å
Volume 231.8 Å³ per formula unit, formation energy −3727 kJ/mol